# Relaxed crystal structure (calculated, from a machine-learned potential, ±0.7 kcal/mol per atom)

### BaTbEuVO6
Space group F-43m (No. 216), 40 atoms in the conventional cell
Cell: a = 8.177 Å
Ba ×4 at 0.7500 0.7500 0.2500; neighbours 12 O at 2.90 Å
Tb ×4 at 0.5000 0.0000 0.0000; neighbours 6 O at 2.21 Å
Eu ×4 at 0.7500 0.2500 0.2500; neighbours 12 O at 2.90 Å
V ×4 at 0.5000 0.0000 0.5000; neighbours 6 O at 1.88 Å
O ×24 at 0.7698 0.0000 0.0000; neighbours 1 V at 1.88 Å, 1 Tb at 2.21 Å, 2 Eu at 2.90 Å, 2 Ba at 2.90 Å
Volume 136.7 Å³ per formula unit, formation energy -725 kcal/mol

---

# Relaxed crystal structures (±0.05 eV per atom)

Nb2O5
Space group C2/m (No. 12), 112 atoms in the conventional cell
Cell: a = 3.825 Å, b = 28.674 Å, c = 14.457 Å, β = 97.46 °
Nb ×8 at 0.7971 0.0658 0.0972; neighbours 6 O at 1.77–2.28 Å
Nb ×8 at 0.4756 0.4341 0.3683; neighbours 6 O at 1.80–2.13 Å
Nb ×8 at 0.2017 0.2010 0.9020; neighbours 6 O at 1.77–2.39 Å
Nb ×8 at 0.4317 0.2986 0.3683; neighbours 6 O at 1.77–2.28 Å
O ×8 at 0.3596 0.4290 0.2202; neighbours 2 Nb at 1.77–2.13 Å
O ×4 at 0.0000 0.2068 0.5000; neighbours 2 Nb at 1.89 Å
O ×8 at 0.7200 0.0708 0.9385; neighbours 3 Nb at 1.98–2.28 Å
O ×8 at 0.0722 0.2807 0.6416; neighbours 3 Nb at 1.98–2.28 Å
O ×4 at 0.0656 0.0000 0.6414; neighbours 2 Nb at 1.90 Å
O ×8 at 0.5659 0.0723 0.6443; neighbours 2 Nb at 1.80–2.06 Å
O ×4 at 0.0000 0.0705 0.5000; neighbours 2 Nb at 1.90 Å
O ×8 at 0.2099 0.1398 0.9181; neighbours 2 Nb at 1.77–2.13 Å
O ×8 at 0.7823 0.2828 0.0657; neighbours 4 Nb at 2.02–2.39 Å
O ×4 at 0.7923 0.0000 0.0864; neighbours 2 Nb at 1.89 Å
O ×8 at 0.3593 0.2909 0.2202; neighbours 2 Nb at 1.77–2.13 Å
O ×8 at 0.4284 0.3600 0.3580; neighbours 2 Nb at 1.77–2.13 Å
Volume 98.3 Å³ per formula unit, formation energy -19.68 eV per formula unit

SrPtSb
Space group P-6m2 (No. 187), 3 atoms in the conventional cell
Cell: a = 4.496 Å, c = 4.485 Å
Sr ×1 at 0.6667 0.3333 0.5000; neighbours 6 Sb at 3.43 Å, 6 Pt at 3.43 Å, 8 Sr at 4.48 Å
Sb ×1 at 0.3333 0.6667 0.0000; neighbours 3 Pt at 2.60 Å, 6 Sr at 3.43 Å
Pt ×1 at 0.0000 0.0000 0.0000; neighbours 3 Sb at 2.60 Å, 6 Sr at 3.43 Å
Volume 78.5 Å³ per formula unit, formation energy -2.91 eV per formula unit

NaH10C6N7O7
Space group P-1 (No. 2), 62 atoms in the conventional cell
Cell: a = 6.506 Å, b = 8.545 Å, c = 11.436 Å, α = 69.36 °, β = 87.47 °, γ = 69.54 °
Na ×2 at 0.2299 0.3055 0.0488; neighbours 6 O at 2.32–2.47 Å
H ×2 at 0.5785 0.1980 0.3327; neighbours 1 N at 1.02 Å
H ×2 at 0.1609 0.9878 0.0961; neighbours 1 O at 0.97 Å
H ×2 at 0.3553 0.9325 0.0219; neighbours 1 O at 0.97 Å
H ×2 at 0.1342 0.6293 0.1207; neighbours 1 O at 0.98 Å
H ×2 at 0.2258 0.6566 0.9909; neighbours 1 O at 0.97 Å
H ×2 at 0.5330 0.5509 0.1717; neighbours 1 O at 0.96 Å
H ×2 at 0.5407 0.1559 0.7510; neighbours 1 O at 0.97 Å
H ×2 at 0.7677 0.5036 0.2217; neighbours 1 O at 0.97 Å
H ×2 at 0.5800 0.1249 0.6242; neighbours 1 O at 0.97 Å
H ×2 at 0.3302 0.4194 0.5659; neighbours 1 N at 1.04 Å
C ×2 at 0.0830 0.6683 0.5129; neighbours 3 N at 1.29–1.38 Å
C ×2 at 0.1102 0.1865 0.3591; neighbours 1 O at 1.22 Å, 2 N at 1.39 Å
C ×2 at 0.1939 0.0476 0.5730; neighbours 3 N at 1.30–1.38 Å
C ×2 at 0.2725 0.5247 0.3717; neighbours 1 O at 1.23 Å, 2 N at 1.35–1.39 Å
C ×2 at 0.7295 0.0849 0.2026; neighbours 1 O at 1.23 Å, 2 N at 1.35–1.39 Å
C ×2 at 0.9986 0.1945 0.7142; neighbours 3 N at 1.32–1.41 Å
N ×2 at 0.0365 0.1916 0.5924; neighbours 3 C at 1.38–1.41 Å
N ×2 at 0.2317 0.0404 0.4623; neighbours 2 C at 1.30–1.39 Å
N ×2 at 0.6951 0.0876 0.3227; neighbours 1 H at 1.02 Å, 2 C at 1.34–1.39 Å
N ×2 at 0.1492 0.6636 0.2712; neighbours 2 C at 1.32–1.35 Å
N ×2 at 0.2348 0.5299 0.4911; neighbours 1 H at 1.04 Å, 2 C at 1.34–1.39 Å
N ×2 at 0.0505 0.6665 0.6258; neighbours 2 C at 1.29–1.39 Å
N ×2 at 0.1088 0.0554 0.8129; neighbours 2 C at 1.32–1.35 Å
O ×2 at 0.4874 0.2070 0.6624; neighbours 2 H at 0.97 Å
O ×2 at 0.3099 0.9867 0.0845; neighbours 2 H at 0.97 Å, 1 Na at 2.47 Å
O ×2 at 0.4168 0.3922 0.3626; neighbours 1 C at 1.23 Å
O ×2 at 0.1313 0.6022 0.0448; neighbours 2 H at 0.97 Å, 2 Na at 2.37 Å
O ×2 at 0.6113 0.2120 0.1135; neighbours 1 C at 1.23 Å, 1 Na at 2.39 Å
O ×2 at 0.1439 0.1826 0.2540; neighbours 1 C at 1.22 Å, 1 Na at 2.34 Å
O ×2 at 0.6606 0.5838 0.1502; neighbours 2 H at 0.96 Å, 1 Na at 2.32 Å
Volume 277.6 Å³ per formula unit, formation energy -21.19 eV per formula unit

Na3SnTaSi3O12
Space group Cc (No. 9), 240 atoms in the conventional cell
Cell: a = 15.456 Å, b = 8.930 Å, c = 22.004 Å, β = 90.40 °
Na ×4 at 0.4843 0.4625 0.4961; neighbours 6 O at 2.31–2.72 Å
Na ×4 at 0.3306 0.0078 0.8313; neighbours 6 O at 2.37–2.62 Å
Na ×4 at 0.6625 0.0071 0.1634; neighbours 6 O at 2.41–2.59 Å
Na ×4 at 0.1856 0.1817 0.2476; neighbours 8 O at 2.35–3.00 Å
Na ×4 at 0.4962 0.1428 0.2516; neighbours 8 O at 2.41–2.84 Å
Na ×4 at 0.6472 0.6800 0.5680; neighbours 6 O at 2.38–2.77 Å
Na ×4 at 0.8316 0.1362 0.5838; neighbours 8 O at 2.39–2.84 Å
Na ×4 at 0.4863 0.1937 0.9163; neighbours 8 O at 2.35–2.97 Å
Na ×4 at 0.1629 0.1398 0.9191; neighbours 8 O at 2.42–2.90 Å
Ta ×4 at 0.4981 0.4968 0.6454; neighbours 6 O at 1.90–2.04 Å
Ta ×4 at 0.3330 0.9967 0.9787; neighbours 6 O at 1.89–2.05 Å
Ta ×4 at 0.6682 0.9988 0.3110; neighbours 6 O at 1.91–2.05 Å
Si ×4 at 0.1472 0.8555 0.2520; neighbours 4 O at 1.60–1.65 Å
Si ×4 at 0.8545 0.8585 0.2465; neighbours 4 O at 1.59–1.63 Å
Si ×4 at 0.4986 0.7941 0.2535; neighbours 4 O at 1.60–1.64 Å
Si ×4 at 0.4801 0.8546 0.5857; neighbours 4 O at 1.60–1.64 Å
Si ×4 at 0.1873 0.8517 0.5844; neighbours 4 O at 1.60–1.65 Å
Si ×4 at 0.3335 0.2893 0.5841; neighbours 4 O at 1.58–1.64 Å
Si ×4 at 0.8139 0.8610 0.9209; neighbours 4 O at 1.60–1.65 Å
Si ×4 at 0.5217 0.8579 0.9136; neighbours 4 O at 1.60–1.64 Å
Si ×4 at 0.6686 0.2949 0.9154; neighbours 4 O at 1.60–1.63 Å
Sn ×4 at 0.0009 0.0000 0.3537; neighbours 6 O at 1.96–2.08 Å
Sn ×4 at 0.3363 0.0002 0.6884; neighbours 6 O at 1.95–2.07 Å
Sn ×4 at 0.6680 0.9974 0.0204; neighbours 6 O at 1.97–2.07 Å
O ×4 at 0.1097 0.9264 0.3138; neighbours 1 Si at 1.61 Å, 1 Sn at 2.01 Å, 2 Na at 2.52–2.95 Å
O ×4 at 0.4240 0.3905 0.2984; neighbours 1 Si at 1.59 Å, 1 Sn at 1.96 Å, 1 Na at 2.69 Å
O ×4 at 0.4948 0.7040 0.3163; neighbours 1 Si at 1.60 Å, 1 Sn at 2.00 Å, 1 Na at 2.39 Å
O ×4 at 0.8940 0.0826 0.6821; neighbours 1 Si at 1.63 Å, 1 Ta at 1.96 Å, 1 Na at 2.41 Å
O ×4 at 0.5799 0.6105 0.6952; neighbours 1 Si at 1.65 Å, 1 Ta at 1.95 Å, 1 Na at 2.84 Å
O ×4 at 0.5047 0.3265 0.6972; neighbours 1 Si at 1.64 Å, 1 Ta at 1.90 Å, 1 Na at 3.00 Å
O ×4 at 0.4418 0.9122 0.6490; neighbours 1 Si at 1.60 Å, 1 Sn at 2.01 Å, 1 Na at 2.45 Å
O ×4 at 0.2484 0.8775 0.6428; neighbours 1 Si at 1.61 Å, 1 Sn at 2.01 Å, 2 Na at 2.56–2.83 Å
O ×4 at 0.3225 0.1836 0.6413; neighbours 1 Si at 1.58 Å, 1 Sn at 1.95 Å
O ×4 at 0.2310 0.0705 0.0239; neighbours 1 Si at 1.65 Å, 1 Ta at 1.98 Å, 2 Na at 2.60–2.77 Å
O ×4 at 0.4122 0.1110 0.0297; neighbours 1 Si at 1.64 Å, 1 Ta at 1.94 Å, 2 Na at 2.84 Å
O ×4 at 0.3414 0.8162 0.0232; neighbours 1 Si at 1.64 Å, 1 Ta at 1.89 Å
O ×4 at 0.7786 0.9219 0.9845; neighbours 1 Si at 1.60 Å, 1 Sn at 2.01 Å, 1 Na at 2.39 Å
O ×4 at 0.5914 0.8773 0.9673; neighbours 1 Si at 1.60 Å, 1 Sn at 1.97 Å, 1 Na at 2.62 Å
O ×4 at 0.6568 0.1902 0.9740; neighbours 1 Si at 1.60 Å, 1 Sn at 2.01 Å, 2 Na at 2.38–2.92 Å
O ×4 at 0.5617 0.0668 0.3518; neighbours 1 Si at 1.64 Å, 1 Ta at 1.98 Å, 2 Na at 2.51–2.97 Å
O ×4 at 0.7446 0.0983 0.3661; neighbours 1 Si at 1.65 Å, 1 Ta at 1.91 Å, 1 Na at 2.90 Å
O ×4 at 0.6740 0.8077 0.3541; neighbours 1 Si at 1.63 Å, 1 Ta at 1.95 Å, 1 Na at 2.61 Å
O ×4 at 0.5085 0.3195 0.4096; neighbours 1 Si at 1.60 Å, 1 Sn at 2.03 Å, 2 Na at 2.32–2.42 Å
O ×4 at 0.9097 0.0755 0.4123; neighbours 1 Si at 1.60 Å, 1 Sn at 2.03 Å, 2 Na at 2.38 Å
O ×4 at 0.5843 0.5964 0.4169; neighbours 1 Si at 1.62 Å, 1 Sn at 2.08 Å, 3 Na at 2.41–2.63 Å
O ×4 at 0.4889 0.6712 0.5858; neighbours 1 Si at 1.64 Å, 1 Ta at 2.04 Å, 3 Na at 2.45–2.72 Å
O ×4 at 0.0945 0.9362 0.5909; neighbours 1 Si at 1.63 Å, 1 Ta at 1.99 Å, 2 Na at 2.38–2.69 Å
O ×4 at 0.4187 0.3956 0.5863; neighbours 1 Si at 1.62 Å, 1 Ta at 2.00 Å, 2 Na at 2.31–2.54 Å
O ×4 at 0.3406 0.8212 0.7478; neighbours 1 Si at 1.62 Å, 1 Sn at 2.07 Å, 3 Na at 2.40–2.48 Å
O ×4 at 0.2391 0.0647 0.7448; neighbours 1 Si at 1.60 Å, 1 Sn at 2.04 Å, 2 Na at 2.35–2.42 Å
O ×4 at 0.4189 0.0913 0.7506; neighbours 1 Si at 1.60 Å, 1 Sn at 2.03 Å, 2 Na at 2.37–2.41 Å
O ×4 at 0.3183 0.1775 0.9218; neighbours 1 Si at 1.64 Å, 1 Ta at 2.05 Å, 3 Na at 2.43–2.60 Å
O ×4 at 0.4318 0.9492 0.9244; neighbours 1 Si at 1.63 Å, 1 Ta at 1.99 Å, 2 Na at 2.35–2.62 Å
O ×4 at 0.2537 0.9025 0.9181; neighbours 1 Si at 1.63 Å, 1 Ta at 1.99 Å, 2 Na at 2.45–2.54 Å
O ×4 at 0.6788 0.8269 0.0806; neighbours 1 Si at 1.60 Å, 1 Sn at 2.03 Å, 2 Na at 2.39–2.44 Å
O ×4 at 0.5753 0.0793 0.0764; neighbours 1 Si at 1.60 Å, 1 Sn at 2.03 Å, 2 Na at 2.42 Å
O ×4 at 0.7474 0.1085 0.0814; neighbours 1 Si at 1.61 Å, 1 Sn at 2.07 Å, 3 Na at 2.41–2.54 Å
O ×4 at 0.6512 0.1735 0.2554; neighbours 1 Si at 1.63 Å, 1 Ta at 2.00 Å, 2 Na at 2.41–2.52 Å
O ×4 at 0.7597 0.9345 0.2551; neighbours 1 Si at 1.63 Å, 1 Ta at 1.97 Å, 2 Na at 2.54–2.59 Å
O ×4 at 0.5890 0.8903 0.2502; neighbours 1 Si at 1.64 Å, 1 Ta at 2.05 Å, 3 Na at 2.39–2.67 Å
Volume 253.1 Å³ per formula unit, formation energy -55.50 eV per formula unit

Cr2OF2
Space group I4_1/amd (No. 141), 20 atoms in the conventional cell, origin choice 2
Cell: a = 5.896 Å, c = 10.735 Å
Cr ×8 at 0.0000 0.0000 0.5000; neighbours 2 F at 1.97 Å, 2 O at 1.99 Å
O ×4 at 0.0000 0.2500 0.3750; neighbours 4 Cr at 1.99 Å
F ×8 at 0.0000 0.7500 0.3788; neighbours 2 Cr at 1.97 Å
Volume 93.3 Å³ per formula unit, formation energy -11.07 eV per formula unit

NaH8BO6
Space group P-1 (No. 2), 32 atoms in the conventional cell
Cell: a = 5.735 Å, b = 5.827 Å, c = 9.990 Å, α = 91.18 °, β = 97.95 °, γ = 107.59 °
Na ×2 at 0.3352 0.1187 0.8715; neighbours 6 O at 2.27–2.49 Å
B ×2 at 0.7558 0.0213 0.6803; neighbours 3 O at 1.32–1.41 Å
H ×2 at 0.2211 0.6218 0.0151; neighbours 1 O at 0.97 Å
H ×2 at 0.4585 0.6660 0.7769; neighbours 1 O at 0.98 Å
H ×2 at 0.0219 0.8541 0.4519; neighbours 1 O at 0.96 Å
H ×2 at 0.1831 0.2132 0.1311; neighbours 1 O at 1.00 Å
H ×2 at 0.1685 0.8378 0.0855; neighbours 1 O at 0.98 Å
H ×2 at 0.9555 0.5307 0.6416
H ×2 at 0.3963 0.9367 0.6059; neighbours 1 O at 0.98 Å
H ×2 at 0.0088 0.3570 0.3132
O ×2 at 0.9281 0.0281 0.7834; neighbours 1 B at 1.32 Å, 1 Na at 2.27 Å
O ×2 at 0.1971 0.9178 0.4511; neighbours 1 H at 0.96 Å, 1 B at 1.41 Å
O ×2 at 0.7122 0.6633 0.9218; neighbours 1 H at 1.00 Å, 1 O at 1.45 Å, 1 Na at 2.49 Å
O ×2 at 0.5032 0.9470 0.6922; neighbours 1 H at 0.98 Å, 1 B at 1.40 Å, 1 Na at 2.47 Å
O ×2 at 0.2507 0.7942 0.0134; neighbours 2 H at 0.97 Å, 2 Na at 2.36–2.39 Å
O ×2 at 0.5066 0.5338 0.8190; neighbours 1 H at 0.98 Å, 1 O at 1.45 Å, 1 Na at 2.42 Å
Volume 157.3 Å³ per formula unit, formation energy -19.14 eV per formula unit